## Crystal structures (calculated, ±0.05 eV/atom)

Ag2MgHg2O4
Space group P1 (No. 1), 9 atoms in the conventional cell
Cell: a = 3.430 Å, b = 6.579 Å, c = 7.596 Å, α = 70.12 °, β = 77.29 °, γ = 83.66 °
Mg ×1 at 0.1942 0.1319 0.3500; neighbours 4 O at 1.95–2.01 Å
Ag ×1 at 0.5418 0.8094 0.7009; neighbours 3 O at 2.12–2.76 Å
Ag ×1 at 0.9778 0.4966 0.9992; neighbours 2 O at 2.07 Å
Hg ×1 at 0.4776 0.5407 0.4318; neighbours 2 O at 1.97 Å
Hg ×1 at 0.9669 0.9992 0.0101; neighbours 4 O at 2.01–2.61 Å
O ×1 at 0.2770 0.1983 0.0729; neighbours 1 Mg at 1.96 Å, 2 Hg at 2.01–2.61 Å, 1 Ag at 2.07 Å
O ×1 at 0.6480 0.7848 0.9720; neighbours 2 Hg at 2.01–2.60 Å, 2 Ag at 2.07–2.12 Å
O ×1 at 0.2825 0.8206 0.4653; neighbours 1 Mg at 1.95 Å, 1 Hg at 1.97 Å, 2 Ag at 2.14–2.76 Å
O ×1 at 0.6343 0.2463 0.4185; neighbours 1 Hg at 1.98 Å, 2 Mg at 1.99 Å
Volume 157.1 Å³ per formula unit, formation energy -0.815 eV/atom

K2Ge2Se5
Space group P2_1/m (No. 11), 36 atoms in the conventional cell
Cell: a = 9.697 Å, b = 11.521 Å, c = 10.101 Å, β = 90.12 °
K ×4 at 0.6400 0.5073 0.1599; neighbours 7 Se at 3.14–4.17 Å
K ×2 at 0.0436 0.2500 0.0718; neighbours 9 Se at 3.30–4.13 Å
K ×2 at 0.4221 0.2500 0.3942; neighbours 9 Se at 3.22–4.09 Å
Ge ×4 at 0.2292 0.9146 0.2462; neighbours 4 Se at 2.28–2.38 Å
Ge ×2 at 0.0995 0.2500 0.6724; neighbours 4 Se at 2.27–2.38 Å
Ge ×2 at 0.8073 0.2500 0.4339; neighbours 4 Se at 2.28–2.37 Å
Se ×4 at 0.3156 0.4221 0.1495; neighbours 1 Ge at 2.28 Å, 4 K at 3.26–3.39 Å
Se ×4 at 0.2908 0.9199 0.4728; neighbours 2 Ge at 2.36 Å, 3 K at 3.66–4.09 Å
Se ×4 at 0.9864 0.9187 0.2190; neighbours 2 Ge at 2.37 Å, 3 K at 3.52–4.13 Å
Se ×2 at 0.3315 0.2500 0.7002; neighbours 1 Ge at 2.27 Å, 3 K at 3.14–3.22 Å
Se ×2 at 0.7399 0.2500 0.2178; neighbours 1 Ge at 2.28 Å, 4 K at 3.17–3.56 Å
Se ×2 at 0.0492 0.2500 0.4444; neighbours 2 Ge at 2.35 Å, 2 K at 3.65–3.76 Å
Se ×2 at 0.6778 0.2500 0.8637; neighbours 2 Ge at 2.38 Å, 3 K at 4.12–4.17 Å
Volume 282.1 Å³ per formula unit, formation energy -0.801 eV/atom

MnNO5
Space group P2_1/c (No. 14), 56 atoms in the conventional cell
Cell: a = 17.458 Å, b = 2.895 Å, c = 13.049 Å, β = 110.68 °
Mn ×4 at 0.5781 0.2689 0.2915; neighbours 6 O at 1.69–2.06 Å
Mn ×4 at 0.9222 0.8440 0.2138; neighbours 6 O at 1.69–2.05 Å
N ×4 at 0.6483 0.2442 0.0290; neighbours 3 O at 1.20–1.39 Å
N ×4 at 0.8531 0.7383 0.3840; neighbours 3 O at 1.20–1.38 Å
O ×4 at 0.6235 0.6993 0.2466; neighbours 2 Mn at 1.69–2.01 Å
O ×4 at 0.6548 0.3527 0.9290; neighbours 1 N at 1.39 Å, 1 Mn at 1.85 Å
O ×4 at 0.5830 0.1170 0.0305; neighbours 1 N at 1.20 Å
O ×4 at 0.7115 0.3031 0.1042; neighbours 1 N at 1.20 Å
O ×4 at 0.5178 0.7232 0.3303; neighbours 3 Mn at 1.86–2.06 Å
O ×4 at 0.8786 0.2720 0.1243; neighbours 2 Mn at 1.69–2.01 Å
O ×4 at 0.8418 0.7452 0.2735; neighbours 1 N at 1.38 Å, 1 Mn at 1.85 Å
O ×4 at 0.9191 0.8474 0.4486; neighbours 1 N at 1.20 Å
O ×4 at 0.7925 0.6198 0.4007; neighbours 1 N at 1.20 Å
O ×4 at 0.9794 0.2995 0.3113; neighbours 3 Mn at 1.86–2.05 Å
Volume 77.1 Å³ per formula unit, formation energy -0.617 eV/atom

Mg4Si7
Space group Pm (No. 6), 22 atoms in the conventional cell
Cell: a = 6.495 Å, b = 4.049 Å, c = 14.684 Å, β = 99.47 °
Mg ×1 at 0.9557 0.5000 0.0982; neighbours 9 Si at 2.69–3.05 Å, 1 Mg at 3.17 Å
Mg ×1 at 0.3877 0.5000 0.4953; neighbours 4 Si at 2.59–2.86 Å, 8 Mg at 3.08–3.21 Å
Mg ×1 at 0.2842 0.0000 0.6466; neighbours 7 Si at 2.75–3.14 Å, 6 Mg at 3.16–3.49 Å
Mg ×1 at 0.5174 0.0000 0.3445; neighbours 8 Si at 2.76–3.05 Å, 6 Mg at 3.21–3.43 Å
Mg ×1 at 0.4474 0.5000 0.1556; neighbours 10 Si at 2.85–3.01 Å, 3 Mg at 3.17–3.40 Å
Mg ×1 at 0.7385 0.0000 0.8098; neighbours 11 Si at 2.77–3.14 Å, 2 Mg at 3.35–3.48 Å
Mg ×1 at 0.7428 0.0000 0.5819; neighbours 8 Si at 2.78–3.08 Å, 6 Mg at 3.17–3.49 Å
Mg ×1 at 0.0450 0.0000 0.4198; neighbours 8 Si at 2.85–2.99 Å, 6 Mg at 3.08–3.44 Å
Si ×1 at 0.2058 0.0000 0.0286; neighbours 4 Si at 2.45–2.65 Å, 4 Mg at 2.89–3.01 Å
Si ×1 at 0.5836 0.0000 0.0292; neighbours 4 Si at 2.45–2.49 Å, 2 Mg at 2.98 Å
Si ×1 at 0.6697 0.5000 0.9437; neighbours 4 Si at 2.41–2.53 Å, 3 Mg at 2.69–2.91 Å
Si ×1 at 0.3975 0.5000 0.8105; neighbours 4 Si at 2.41–2.53 Å, 4 Mg at 3.00–3.14 Å
Si ×1 at 0.7471 0.5000 0.4409; neighbours 2 Si at 2.37 Å, 7 Mg at 2.59–2.90 Å
Si ×1 at 0.0368 0.5000 0.5629; neighbours 2 Si at 2.37–2.44 Å, 7 Mg at 2.63–2.92 Å
Si ×1 at 0.1678 0.0000 0.8209; neighbours 2 Si at 2.53 Å, 2 Mg at 2.77–2.79 Å
Si ×1 at 0.7725 0.0000 0.1904; neighbours 4 Si at 2.47–2.56 Å, 5 Mg at 2.81–3.02 Å
Si ×1 at 0.2024 0.5000 0.3049; neighbours 3 Si at 2.42–2.55 Å, 6 Mg at 2.86–2.93 Å
Si ×1 at 0.0488 0.5000 0.9236; neighbours 3 Si at 2.53–2.65 Å, 3 Mg at 2.73–3.14 Å
Si ×1 at 0.5875 0.5000 0.6814; neighbours 2 Si at 2.43–2.47 Å, 7 Mg at 2.78–2.83 Å
Si ×1 at 0.1693 0.0000 0.1977; neighbours 4 Si at 2.53–2.56 Å, 5 Mg at 2.74–2.86 Å
Si ×1 at 0.8248 0.5000 0.2883; neighbours 4 Si at 2.38–2.47 Å, 6 Mg at 2.87–3.05 Å
Si ×1 at 0.9712 0.5000 0.7218; neighbours 2 Si at 2.44–2.47 Å, 4 Mg at 2.95–3.08 Å
Volume 190.4 Å³ per formula unit, formation energy 0.156 eV/atom